## Crystal structures (computed, machine-learned potential, ±1.2 kcal/mol per atom)

### CeRh3B
Space group Pm-3m (No. 221), 5 atoms in the conventional cell
Cell: a = 4.189 Å
Ce ×1 at 0.5000 0.5000 0.5000
B ×1 at 0.0000 0.0000 0.0000
Rh ×3 at 0.5000 0.0000 0.0000
Volume 73.5 Å³ per formula unit, formation energy −89 kcal/mol

### Li3V6O13
Space group P1 (No. 1), 44 atoms in the conventional cell
Cell: a = 6.187 Å, b = 7.813 Å, c = 10.134 Å, α = 89.99 °, β = 79.95 °, γ = 71.55 °
Li ×1 at 0.9995 0.2501 0.0016
Li ×1 at 0.8633 0.7841 0.4117
Li ×1 at 0.8637 0.2841 0.4117
Li ×1 at 0.1363 0.2159 0.5884
Li ×1 at 0.1367 0.7159 0.5882
Li ×1 at 0.9998 0.7501 0.0009
V ×1 at 0.6876 0.0756 0.9986
V ×1 at 0.6773 0.5823 0.9981
V ×1 at 0.8026 0.5494 0.6345
V ×1 at 0.8016 0.0495 0.6343
V ×1 at 0.5586 0.6104 0.3637
V ×1 at 0.5572 0.1106 0.3645
V ×1 at 0.4428 0.3895 0.6354
V ×1 at 0.4414 0.8896 0.6361
V ×1 at 0.1984 0.4505 0.3656
V ×1 at 0.1974 0.9506 0.3653
V ×1 at 0.3125 0.4243 0.0012
V ×1 at 0.3228 0.9177 0.0016
O ×1 at 0.7564 0.5606 0.8009
O ×1 at 0.7539 0.0609 0.8003
O ×1 at 0.9857 0.0071 0.0003
O ×1 at 0.0143 0.4929 0.9997
O ×1 at 0.8629 0.5344 0.4145
O ×1 at 0.8618 0.0344 0.4148
O ×1 at 0.7851 0.3039 0.6067
O ×1 at 0.7840 0.8037 0.6070
O ×1 at 0.6666 0.8322 0.0002
O ×1 at 0.6475 0.3389 0.0000
O ×1 at 0.6293 0.5921 0.1992
O ×1 at 0.6260 0.0930 0.2001
O ×1 at 0.4794 0.6305 0.5953
O ×1 at 0.4789 0.1300 0.5947
O ×1 at 0.5211 0.3700 0.4052
O ×1 at 0.5206 0.8695 0.4046
O ×1 at 0.3709 0.9078 0.8007
O ×1 at 0.3741 0.4070 0.7997
O ×1 at 0.3335 0.6678 0.9997
O ×1 at 0.3526 0.1611 0.0000
O ×1 at 0.2160 0.6963 0.3928
O ×1 at 0.2149 0.1961 0.3932
O ×1 at 0.1371 0.9656 0.5853
O ×1 at 0.1382 0.4657 0.5851
O ×1 at 0.2436 0.9395 0.1990
O ×1 at 0.2461 0.4391 0.1996
Volume 228.4 Å³ per formula unit, formation energy −1252 kcal/mol

### Na4ZnH32C3P3NO22
Space group P-1 (No. 2), 132 atoms in the conventional cell
Cell: a = 11.105 Å, b = 11.160 Å, c = 12.278 Å, α = 108.42 °, β = 97.34 °, γ = 117.24 °
Na: neighbours 5 to 6 O at 2.29–2.56 Å
Zn: neighbours 4 O at 1.99–2.08 Å, 1 N at 2.24 Å
P: neighbours 3 O at 1.51–1.56 Å, 1 C at 1.82 Å
H: neighbours 0 to 1 O at 0.97 Å, 0 to 1 C at 1.09 Å
C: neighbours 2 H at 1.09 Å, 1 N at 1.47 Å, 1 P at 1.82 Å
N: neighbours 3 C at 1.47 Å, 1 Zn at 2.24 Å
O: neighbours 0 to 1 P at 1.51–1.56 Å, 0 to 2 Na at 2.29–2.56 Å, 0 to 2 Zn at 1.99–2.08 Å, 0 to 2 H at 0.97 Å
Volume 607.5 Å³ per formula unit, formation energy −1959 kcal/mol

### FeOF
Space group Pm (No. 6), 54 atoms in the conventional cell
Cell: a = 13.818 Å, b = 3.030 Å, c = 13.833 Å, β = 90.04 °
Fe ×1 at 0.0089 0.0000 0.0167
Fe ×1 at 0.9913 0.0000 0.3248
Fe ×1 at 0.9836 0.0000 0.6566
Fe ×1 at 0.8449 0.5000 0.1606
Fe ×1 at 0.8195 0.5000 0.5043
Fe ×1 at 0.8462 0.5000 0.8293
Fe ×1 at 0.6516 0.0000 0.9969
Fe ×1 at 0.6646 0.0000 0.3409
Fe ×1 at 0.6673 0.0000 0.6634
Fe ×1 at 0.5011 0.5000 0.4854
Fe ×1 at 0.5175 0.5000 0.1694
Fe ×1 at 0.4929 0.5000 0.8493
Fe ×1 at 0.3265 0.0000 0.9936
Fe ×1 at 0.3357 0.0000 0.3449
Fe ×1 at 0.3199 0.0000 0.6631
Fe ×1 at 0.1787 0.5000 0.1528
Fe ×1 at 0.1793 0.5000 0.4953
Fe ×1 at 0.1788 0.5000 0.8299
O ×1 at 0.9352 0.5000 0.2670
O ×1 at 0.9297 0.5000 0.5963
O ×1 at 0.8991 0.0000 0.0969
O ×1 at 0.8961 0.0000 0.7674
O ×1 at 0.7604 0.0000 0.5727
O ×1 at 0.7380 0.5000 0.3981
O ×1 at 0.6011 0.5000 0.2736
O ×1 at 0.6053 0.5000 0.9284
O ×1 at 0.5674 0.0000 0.1019
O ×1 at 0.5693 0.0000 0.4451
O ×1 at 0.4320 0.0000 0.9001
O ×1 at 0.3972 0.5000 0.3992
O ×1 at 0.2685 0.5000 0.5983
O ×1 at 0.2629 0.5000 0.9365
O ×1 at 0.2407 0.0000 0.1049
O ×1 at 0.2269 0.0000 0.4288
O ×1 at 0.2311 0.0000 0.7664
O ×1 at 0.0706 0.5000 0.0682
F ×1 at 0.9387 0.5000 0.9352
F ×1 at 0.9012 0.0000 0.4361
F ×1 at 0.7682 0.0000 0.2254
F ×1 at 0.7736 0.0000 0.9018
F ×1 at 0.7342 0.5000 0.0623
F ×1 at 0.7251 0.5000 0.7414
F ×1 at 0.5929 0.5000 0.6111
F ×1 at 0.5646 0.0000 0.7644
F ×1 at 0.4301 0.0000 0.2313
F ×1 at 0.4358 0.0000 0.5707
F ×1 at 0.4023 0.5000 0.0672
F ×1 at 0.4021 0.5000 0.7303
F ×1 at 0.2679 0.5000 0.2682
F ×1 at 0.1062 0.0000 0.2379
F ×1 at 0.0992 0.0000 0.5643
F ×1 at 0.0939 0.0000 0.8949
F ×1 at 0.0610 0.5000 0.4010
F ×1 at 0.0628 0.5000 0.7295
Volume 32.2 Å³ per formula unit, formation energy −144 kcal/mol

### Ca2Mg
Space group Cmcm (No. 63), 12 atoms in the conventional cell
Cell: a = 3.884 Å, b = 18.486 Å, c = 6.049 Å
Ca ×4 at 0.5000 0.8753 0.7500
Ca ×4 at 0.5000 0.5635 0.7500
Mg ×4 at 0.0000 0.7215 0.7500
Volume 108.6 Å³ per formula unit, formation energy 4 kcal/mol

### BaAl4O7
Space group Pnma (No. 62), 48 atoms in the conventional cell
Cell: a = 10.240 Å, b = 12.816 Å, c = 4.854 Å
Ba ×4 at 0.3327 0.7500 0.2664
Al ×8 at 0.1573 0.4980 0.1987
Al ×8 at 0.4085 0.3680 0.2033
O ×4 at 0.1620 0.7500 0.7905
O ×8 at 0.1099 0.6142 0.3489
O ×8 at 0.1878 0.5293 0.8488
O ×8 at 0.0708 0.3825 0.2045
Volume 159.2 Å³ per formula unit, formation energy −952 kcal/mol